Crystal structures (calculated, machine-learned potential, ±5 kJ/mol per atom)

### Na14Ga8Si7S5O48
Space group P1 (No. 1), 246 atoms in the conventional cell
Cell: a = 8.785 Å, b = 15.116 Å, c = 21.443 Å, α = 89.33 °, β = 89.72 °, γ = 89.89 °
Na: neighbours 6 to 9 O at 2.22–3.05 Å
Ga: neighbours 4 to 6 O at 1.80–2.34 Å
Si: neighbours 4 O at 1.60–1.67 Å
S: neighbours 4 O at 1.44–1.50 Å
O: neighbours 0 to 1 Si at 1.60–1.67 Å, 0 to 1 Ga at 1.80–2.34 Å, 0 to 4 Na at 2.22–3.05 Å, 0 to 1 S at 1.44–1.50 Å
Volume 949.1 Å³ per formula unit, formation energy -18340 kJ/mol

### KOs2O6
Space group Fd-3m (No. 227), 72 atoms in the conventional cell
Cell: a = 10.070 Å
K ×8; neighbours 6 O at 3.11 Å
Os ×16; neighbours 6 O at 1.90 Å
O ×48; neighbours 2 Os at 1.90 Å, 1 K at 3.11 Å
Volume 127.6 Å³ per formula unit, formation energy -1008 kJ/mol

### KSO4
Space group P-1 (No. 2), 12 atoms in the conventional cell
Cell: a = 5.045 Å, b = 5.464 Å, c = 6.975 Å, α = 106.63 °, β = 106.39 °, γ = 90.19 °
K ×2; neighbours 10 O at 2.70–3.45 Å
S ×2; neighbours 4 O at 1.43–1.66 Å
O ×2; neighbours 1 S at 1.44 Å, 3 K at 2.74–3.34 Å
O ×2; neighbours 1 O at 1.47 Å, 1 S at 1.66 Å, 2 K at 3.00–3.45 Å
O ×2; neighbours 1 S at 1.43 Å, 2 K at 2.70–2.82 Å
O ×2; neighbours 1 S at 1.44 Å, 3 K at 2.73–3.17 Å
Volume 88.0 Å³ per formula unit, formation energy -972 kJ/mol

### OsSi2
Space group C2/m (No. 12), 12 atoms in the conventional cell
Cell: a = 8.639 Å, b = 2.984 Å, c = 7.435 Å, β = 118.98 °
Si ×4; neighbours 5 Os at 2.49–2.59 Å
Si ×4; neighbours 3 Si at 2.27–2.58 Å, 3 Os at 2.43–2.49 Å
Os ×4; neighbours 8 Si at 2.43–2.59 Å, 3 Os at 2.90–2.98 Å
Volume 41.9 Å³ per formula unit, formation energy -104 kJ/mol

### Lu3BiRu4O14
Space group R-3m (No. 166), 66 atoms in the conventional cell
Cell: a = 7.134 Å, c = 17.400 Å
Lu ×9; neighbours 8 O at 2.16–2.42 Å
Bi ×3; neighbours 8 O at 2.26–2.46 Å
Ru ×3; neighbours 6 O at 1.99 Å
Ru ×9; neighbours 6 O at 1.98 Å
O ×6; neighbours 3 Lu at 2.16 Å, 1 Bi at 2.26 Å
O ×18; neighbours 2 Ru at 1.98 Å, 2 Lu at 2.42 Å
O ×18; neighbours 2 Ru at 1.98 Å, 1 Lu at 2.41 Å, 1 Bi at 2.46 Å
Volume 255.7 Å³ per formula unit, formation energy -4368 kJ/mol
Same arrangement of atoms: Nd3BiRu4O14, Sm3BiRu4O14, Dy3BiRu4O14, Y3BiRu4O14

### Na9Zn5TaSi3S6O36
Space group Cc (No. 9), 240 atoms in the conventional cell
Cell: a = 15.268 Å, b = 9.094 Å, c = 21.793 Å, β = 92.09 °
Na ×4; neighbours 7 O at 2.28–2.91 Å
Na ×4; neighbours 7 O at 2.31–3.01 Å
Na ×4; neighbours 6 O at 2.26–2.51 Å
Na ×4; neighbours 7 O at 2.28–2.42 Å
Na ×4; neighbours 6 O at 2.24–2.66 Å
Na ×4; neighbours 8 O at 2.29–3.03 Å
Na ×4; neighbours 6 O at 2.30–2.83 Å
Na ×4; neighbours 6 O at 2.40–2.71 Å
Na ×4; neighbours 5 O at 2.14–2.79 Å
Ta ×4; neighbours 6 O at 1.86–2.13 Å
Zn ×4; neighbours 4 O at 1.91–2.11 Å
Zn ×4; neighbours 4 O at 1.92–2.15 Å
Zn ×4; neighbours 5 O at 1.95–2.15 Å
Zn ×4; neighbours 6 O at 2.01–2.28 Å
Zn ×4; neighbours 5 O at 1.88–2.18 Å
Si ×4; neighbours 4 O at 1.61–1.68 Å
Si ×4; neighbours 4 O at 1.60–1.70 Å
Si ×4; neighbours 4 O at 1.59–1.69 Å
S ×4; neighbours 4 O at 1.45–1.53 Å
S ×4; neighbours 4 O at 1.45–1.49 Å
S ×4; neighbours 4 O at 1.45–1.50 Å
S ×4; neighbours 4 O at 1.46–1.49 Å
S ×4; neighbours 4 O at 1.44–1.52 Å
S ×4; neighbours 4 O at 1.44–1.55 Å
O ×4; neighbours 1 Si at 1.61 Å, 1 Zn at 1.95 Å, 2 Na at 2.34–2.62 Å
O ×4; neighbours 1 Si at 1.62 Å, 1 Zn at 1.91 Å, 2 Na at 2.33–2.39 Å
O ×4; neighbours 1 S at 1.46 Å, 1 Zn at 2.11 Å
O ×4; neighbours 1 Si at 1.61 Å, 1 Zn at 1.92 Å, 2 Na at 2.35–2.51 Å
O ×4; neighbours 1 S at 1.45 Å, 2 Na at 2.31–2.89 Å
O ×4; neighbours 1 Si at 1.60 Å, 1 Zn at 1.93 Å, 1 Na at 2.28 Å
O ×4; neighbours 1 S at 1.47 Å, 1 Zn at 2.09 Å, 1 Na at 2.35 Å
O ×4; neighbours 1 S at 1.50 Å, 1 Zn at 2.15 Å, 2 Na at 2.28–2.52 Å
O ×4; neighbours 1 S at 1.46 Å, 1 Zn at 1.98 Å
O ×4; neighbours 1 S at 1.45 Å, 1 Zn at 2.10 Å
O ×4; neighbours 1 S at 1.47 Å, 1 Zn at 2.12 Å, 1 Na at 2.45 Å
O ×4; neighbours 1 S at 1.47 Å, 1 Zn at 2.01 Å, 1 Na at 2.52 Å
O ×4; neighbours 1 S at 1.44 Å, 1 Zn at 1.99 Å
O ×4; neighbours 1 Si at 1.59 Å, 1 Zn at 1.88 Å, 2 Na at 2.30–2.83 Å
O ×4; neighbours 1 S at 1.46 Å, 1 Zn at 2.00 Å, 1 Na at 3.03 Å
O ×4; neighbours 1 S at 1.52 Å, 1 Ta at 2.13 Å, 1 Na at 2.34 Å
O ×4; neighbours 1 S at 1.55 Å, 1 Ta at 2.00 Å, 1 Na at 2.56 Å
O ×4; neighbours 1 Si at 1.69 Å, 1 Ta at 1.87 Å, 1 Na at 3.01 Å
O ×4; neighbours 1 S at 1.45 Å, 2 Na at 2.29–2.66 Å
O ×4; neighbours 1 S at 1.44 Å, 2 Na at 2.24–2.60 Å
O ×4; neighbours 1 Si at 1.61 Å, 1 Zn at 1.92 Å, 2 Na at 2.30–2.33 Å
O ×4; neighbours 1 S at 1.49 Å, 1 Zn at 2.15 Å, 2 Na at 2.42–2.46 Å
O ×4; neighbours 1 S at 1.46 Å, 2 Na at 2.32–2.35 Å
O ×4; neighbours 1 S at 1.47 Å, 1 Zn at 2.08 Å, 1 Na at 2.39 Å
O ×4; neighbours 1 Si at 1.61 Å, 1 Zn at 1.95 Å, 3 Na at 2.33–2.73 Å
O ×4; neighbours 1 S at 1.46 Å, 2 Na at 2.26–2.64 Å
O ×4; neighbours 1 Si at 1.62 Å, 1 Zn at 2.05 Å, 3 Na at 2.31–2.50 Å
O ×4; neighbours 1 S at 1.47 Å, 1 Zn at 2.28 Å, 2 Na at 2.34–2.40 Å
O ×4; neighbours 1 Si at 1.63 Å, 1 Zn at 2.01 Å, 3 Na at 2.41–2.60 Å
O ×4; neighbours 1 S at 1.45 Å, 1 Zn at 2.27 Å, 2 Na at 2.62–2.71 Å
O ×4; neighbours 1 S at 1.49 Å, 1 Zn at 2.12 Å, 2 Na at 2.41–2.79 Å
O ×4; neighbours 1 S at 1.49 Å, 1 Zn at 2.18 Å, 2 Na at 2.24–2.38 Å
O ×4; neighbours 1 S at 1.45 Å, 2 Na at 2.14–2.44 Å
O ×4; neighbours 1 Si at 1.68 Å, 1 Ta at 1.92 Å, 3 Na at 2.51–2.91 Å
O ×4; neighbours 1 Si at 1.70 Å, 1 Ta at 1.86 Å, 2 Na at 2.70–2.75 Å
O ×4; neighbours 1 S at 1.53 Å, 1 Ta at 2.06 Å, 1 Na at 2.35 Å
Volume 756.0 Å³ per formula unit, formation energy -12296 kJ/mol

* * *

Crystal structures (±0.03 eV per atom)

### LiV6O7F5
Space group P1 (No. 1), 19 atoms in the conventional cell
Cell: a = 5.532 Å, b = 5.569 Å, c = 7.378 Å, α = 70.70 °, β = 71.37 °, γ = 72.14 °
Li ×1 at 0.0430 0.5417 0.4569
V ×1 at 0.3365 0.3274 0.1519
V ×1 at 0.6558 0.6274 0.3094
V ×1 at 0.3498 0.3315 0.6825
V ×1 at 0.9800 0.0072 0.5105
V ×1 at 0.6958 0.6826 0.8395
V ×1 at 0.9769 0.0289 0.0010
O ×1 at 0.7739 0.7843 0.0290
O ×1 at 0.4083 0.4352 0.3719
O ×1 at 0.9707 0.3560 0.3248
O ×1 at 0.6351 0.0305 0.6612
O ×1 at 0.0593 0.6473 0.6619
O ×1 at 0.2375 0.2230 0.9653
O ×1 at 0.6926 0.3214 0.0009
F ×1 at 0.3695 0.9571 0.3364
F ×1 at 0.8978 0.8780 0.3068
F ×1 at 0.0858 0.1285 0.6991
F ×1 at 0.6054 0.5578 0.6240
F ×1 at 0.2982 0.7103 0.9914
Volume 198.1 Å³ per formula unit, formation energy −51.44 eV per formula unit

### Ba5Ta2Cl2O9
Space group P6_3/mmc (No. 194), 36 atoms in the conventional cell
Cell: a = 5.923 Å, c = 24.762 Å
Ba ×4 at 0.6667 0.3333 0.9188
Ba ×4 at 0.6667 0.3333 0.3277
Ba ×2 at 0.6667 0.3333 0.7500
Ta ×4 at 0.0000 0.0000 0.3105
Cl ×4 at 0.6667 0.3333 0.0471
O ×12 at 0.3275 0.1637 0.6553
O ×6 at 0.8512 0.1488 0.2500
Volume 376.2 Å³ per formula unit, formation energy −58.43 eV per formula unit

### LaNb5O14
Space group Pbcm (No. 57), 80 atoms in the conventional cell
Cell: a = 3.880 Å, b = 12.413 Å, c = 20.037 Å
La ×4 at 0.0092 0.2500 0.5000
Nb ×4 at 0.5589 0.4986 0.2500
Nb ×8 at 0.4629 0.2259 0.6558
Nb ×8 at 0.5202 0.4583 0.5774
O ×4 at 0.5211 0.3245 0.2500
O ×4 at 0.0159 0.4961 0.2500
O ×8 at 0.5141 0.5882 0.5265
O ×8 at 0.4945 0.5590 0.6536
O ×8 at 0.4827 0.3710 0.8149
O ×8 at 0.9990 0.2091 0.8619
O ×8 at 0.5091 0.2084 0.0677
O ×8 at 0.0016 0.0649 0.0744
Volume 241.2 Å³ per formula unit, formation energy −60.25 eV per formula unit

### CdCr2S4
Space group Fd-3m (No. 227), 56 atoms in the conventional cell, origin choice 2
Cell: a = 10.217 Å
Cr ×16 at 0.7500 0.7500 0.0000
Cd ×8 at 0.1250 0.1250 0.6250
S ×32 at 0.7351 0.2351 0.7351
Volume 133.3 Å³ per formula unit, formation energy −6.43 eV per formula unit